## Reactions of solids, 0 K (computed)

3 CdF2 + 2 NdBr3 -> 3 CdBr2 + 2 NdF3
Formation energies (eV): CdF2 -7.31; NdBr3 -8.72; CdBr2 -3.16; NdF3 -17.61.
ΔE = 3×(-3.16) + 2×(-17.61) − 3×(-7.31) − 2×(-8.72) = -5.33 ± 0.12 eV

2 MgSe + ZrF4 -> 2 MgF2 + ZrSe2
Formation energies (eV): MgSe -3.044; ZrF4 -19.887; MgF2 -11.684; ZrSe2 -4.563.
ΔE = 2×(-11.684) + 1×(-4.563) − 2×(-3.044) − 1×(-19.887) ≈ -1.96 ± 0.3 eV

2 LiBr + K2Se -> Li2Se + 2 KBr
Formation energies (eV): LiBr -3.573; K2Se -3.842; Li2Se -4.360; KBr -4.010.
ΔE = 1×(-4.360) + 2×(-4.010) − 2×(-3.573) − 1×(-3.842) ≈ -1.39 ± 0.2 eV

4 ScBr3 + 3 ZrO2 -> 2 Sc2O3 + 3 ZrBr4
Formation energies (eV): ScBr3 -7.37; ZrO2 -11.40; Sc2O3 -19.93; ZrBr4 -7.22.
ΔE = 2×(-19.93) + 3×(-7.22) − 4×(-7.37) − 3×(-11.40) = 2.16 ± 0.4 eV

Zn3N2 + 2 YF3 -> 3 ZnF2 + 2 YN
Formation energies (eV): Zn3N2 -0.239; YF3 -17.974; ZnF2 -8.007; YN -3.855.
ΔE = 3×(-8.007) + 2×(-3.855) − 1×(-0.239) − 2×(-17.974) ≈ 4.46 ± 0.4 eV

3 MgTe + 2 YF3 -> 3 MgF2 + Y2Te3
Formation energies (eV): MgTe -2.15; YF3 -17.97; MgF2 -11.68; Y2Te3 -8.41.
ΔE = 3×(-11.68) + 1×(-8.41) − 3×(-2.15) − 2×(-17.97) = -1.06 ± 0.4 eV

Sr3N2 + 2 YCl3 -> 3 SrCl2 + 2 YN
Formation energies (eV): Sr3N2 -2.96; YCl3 -10.55; SrCl2 -8.68; YN -3.85.
ΔE = 3×(-8.68) + 2×(-3.85) − 1×(-2.96) − 2×(-10.55) = -9.68 ± 0.4 eV

3 K2O + 2 GaN -> 2 K3N + Ga2O3
Formation energies (eV): K2O -3.628; GaN -1.367; K3N 1.928; Ga2O3 -11.388.
ΔE = 2×(1.928) + 1×(-11.388) − 3×(-3.628) − 2×(-1.367) ≈ 6.09 ± 0.4 eV

---

3 CdF2 + Al2Se3 = 3 CdSe + 2 AlF3   -201 ± 10 kcal/mol
Ga2Se3 + La2Te3 = Ga2Te3 + La2Se3   -16 ± 7 kcal/mol
3 Cs2O + 2 GaI3 = 6 CsI + Ga2O3   -411 ± 7 kcal/mol
YI3 + LaF3 = YF3 + LaI3   -12 ± 1.3 kcal/mol

---

3 CdF2 + Nd2Se3 -> 3 CdSe + 2 NdF3   −156 ± 10 kcal/mol
3 BeTe + 2 GaI3 -> 3 BeI2 + Ga2Te3   −13 ± 10 kcal/mol
Li2Se + 2 AgI -> 2 LiI + Ag2Se   −10 ± 5 kcal/mol
2 NaF + CaCl2 -> 2 NaCl + CaF2   −25 ± 1.2 kcal/mol

---

3 CdF2 + 2 GaI3 -> 3 CdI2 + 2 GaF3
Formation energies (kJ/mol): CdF2 -705.4; GaI3 -224.8; CdI2 -205.5; GaF3 -1135.1.
ΔE = 3×(-205.5) + 2×(-1135.1) − 3×(-705.4) − 2×(-224.8) ≈ -321 ± 12 kJ/mol

LiBr + NaI -> LiI + NaBr
Formation energies (kJ/mol): LiBr -344.7; NaI -289.9; LiI -272.1; NaBr -355.1.
ΔE = 1×(-272.1) + 1×(-355.1) − 1×(-344.7) − 1×(-289.9) ≈ 7 ± 3 kJ/mol

SrCl2 + ZnBr2 -> SrBr2 + ZnCl2
Formation energies (kJ/mol): SrCl2 -837.4; ZnBr2 -320.4; SrBr2 -710.1; ZnCl2 -420.0.
ΔE = 1×(-710.1) + 1×(-420.0) − 1×(-837.4) − 1×(-320.4) ≈ 28 ± 4 kJ/mol

3 BeCl2 + Gd2Se3 -> 3 BeSe + 2 GdCl3
Formation energies (kJ/mol): BeCl2 -501; Gd2Se3 -1044; BeSe -203; GdCl3 -1016.
ΔE = 3×(-203) + 2×(-1016) − 3×(-501) − 1×(-1044) = -94 ± 40 kJ/mol

---

## Median bond lengths in relaxed crystals

- Cd–F: neighbours 6, average length, median 2.22 Å, average length, middle 80% 2.20–2.25 Å, crystals 34, example BaCdGaF7
- Cd–F: neighbours 7, average length, median 2.28 Å, average length, middle 80% 2.26–2.32 Å, crystals 11, example NaCdAlF6
- Cd–F: neighbours 8, average length, median 2.31 Å, average length, middle 80% 2.30–2.33 Å, crystals 11, example CdBiBF10

---

## Reactions of solids, 0 K

3 CdF2 + Sc2Te3 ⟶ 3 CdTe + 2 ScF3
Formation energies (eV): CdF2 -7.311; Sc2Te3 -7.156; CdTe -1.063; ScF3 -17.129.
ΔE = 3×(-1.063) + 2×(-17.129) − 3×(-7.311) − 1×(-7.156) ≈ -8.36 ± 0.4 eV

Zn3N2 + 2 LuCl3 ⟶ 3 ZnCl2 + 2 LuN
Formation energies (eV): Zn3N2 -0.239; LuCl3 -9.879; ZnCl2 -4.353; LuN -4.007.
ΔE = 3×(-4.353) + 2×(-4.007) − 1×(-0.239) − 2×(-9.879) ≈ -1.08 ± 0.4 eV

2 Nd2Te3 + 3 HfI4 ⟶ 4 NdI3 + 3 HfTe2
Formation energies (eV): Nd2Te3 -8.615; HfI4 -5.143; NdI3 -6.155; HfTe2 -2.971.
ΔE = 4×(-6.155) + 3×(-2.971) − 2×(-8.615) − 3×(-5.143) ≈ -0.87 ± 0.8 eV

3 SrCl2 + Nd2S3 ⟶ 3 SrS + 2 NdCl3
Formation energies (eV): SrCl2 -8.679; Nd2S3 -12.107; SrS -4.971; NdCl3 -10.754.
ΔE = 3×(-4.971) + 2×(-10.754) − 3×(-8.679) − 1×(-12.107) ≈ 1.72 ± 0.3 eV